Relaxed crystal structure (calculated, ±0.7 kcal/mol per atom)

NaEuO2
Space group I4_1/amd (No. 141), 16 atoms in the conventional cell, origin choice 2
Cell: a = 4.657 Å, c = 10.500 Å
Na ×4 at 0.0000 0.2500 0.8750; neighbours 6 O at 2.35–2.93 Å
Eu ×4 at 0.5000 0.2500 0.1250; neighbours 6 O at 2.32–2.35 Å
O ×8 at 0.5000 0.2500 0.9038; neighbours 3 Eu at 2.32–2.35 Å, 3 Na at 2.35–2.93 Å
Volume 56.9 Å³ per formula unit, formation energy -258 kcal/mol